# Relaxed crystal structures (calculated, machine-learned potential, ±0.03 eV/atom)

### MgCu2Fe4O8
Space group P1 (No. 1), 15 atoms in the conventional cell
Cell: a = 5.976 Å, b = 6.004 Å, c = 6.016 Å, α = 115.32 °, β = 91.39 °, γ = 119.50 °
Mg ×1 at 0.1629 0.2999 0.3636; neighbours 6 O at 1.99–2.29 Å
Fe ×1 at 0.6476 0.7758 0.3566; neighbours 6 O at 1.94–2.08 Å
Fe ×1 at 0.1473 0.7865 0.3670; neighbours 6 O at 1.95–2.10 Å
Fe ×1 at 0.5958 0.1994 0.8412; neighbours 5 O at 2.00–2.19 Å
Fe ×1 at 0.6458 0.2755 0.3597; neighbours 6 O at 1.99–2.06 Å
Cu ×1 at 0.9035 0.8006 0.8734; neighbours 2 O at 1.79 Å
Cu ×1 at 0.1693 0.5279 0.8604; neighbours 2 O at 1.84–1.86 Å
O ×1 at 0.3924 0.7655 0.5874; neighbours 3 Fe at 2.00–2.08 Å, 1 Mg at 2.10 Å
O ×1 at 0.8548 0.2291 0.5885; neighbours 1 Cu at 1.86 Å, 3 Fe at 2.03–2.19 Å, 1 Mg at 2.29 Å
O ×1 at 0.4243 0.8342 0.1720; neighbours 1 Cu at 1.84 Å, 3 Fe at 1.96–2.03 Å
O ×1 at 0.4363 0.3226 0.1358; neighbours 3 Fe at 2.01–2.06 Å, 1 Mg at 2.15 Å
O ×1 at 0.9330 0.8604 0.1939; neighbours 1 Cu at 1.79 Å, 2 Fe at 1.94 Å, 1 Mg at 1.99 Å
O ×1 at 0.4026 0.2371 0.5953; neighbours 3 Fe at 2.01–2.06 Å, 1 Mg at 2.24 Å
O ×1 at 0.8934 0.3239 0.1371; neighbours 3 Fe at 2.02–2.10 Å, 1 Mg at 2.18 Å
O ×1 at 0.8701 0.7200 0.5473; neighbours 1 Cu at 1.79 Å, 3 Fe at 1.97–2.00 Å
Volume 162.1 Å³ per formula unit, formation energy -1.537 eV/atom

### MgCu3Fe4O12
Space group P1 (No. 1), 20 atoms in the conventional cell
Cell: a = 6.237 Å, b = 6.255 Å, c = 6.269 Å, α = 107.84 °, β = 110.01 °, γ = 109.84 °
Mg ×1 at 0.0543 0.0692 0.0945; neighbours 6 O at 2.12–2.39 Å
Fe ×1 at 0.5186 0.5187 0.5162; neighbours 6 O at 1.92–2.04 Å
Fe ×1 at 0.4953 0.9940 0.9931; neighbours 6 O at 1.95–2.00 Å
Fe ×1 at 0.9957 0.9971 0.5041; neighbours 6 O at 1.83–1.92 Å
Fe ×1 at 0.9983 0.4977 0.9945; neighbours 6 O at 1.83–2.08 Å
Cu ×1 at 0.4976 0.4966 0.9994; neighbours 4 O at 1.90–1.94 Å
Cu ×1 at 0.0017 0.4946 0.4941; neighbours 4 O at 1.89–1.93 Å
Cu ×1 at 0.4921 0.9995 0.4905; neighbours 4 O at 1.84 Å
O ×1 at 0.1683 0.6744 0.8643; neighbours 2 Fe at 1.83–1.98 Å, 1 Cu at 1.92 Å
O ×1 at 0.8363 0.3031 0.1233; neighbours 2 Fe at 1.87–2.00 Å, 1 Cu at 1.93 Å, 1 Mg at 2.32 Å
O ×1 at 0.1717 0.2955 0.4848; neighbours 2 Fe at 1.88–2.04 Å, 1 Cu at 1.89 Å, 1 Mg at 2.12 Å
O ×1 at 0.2841 0.1253 0.8192; neighbours 2 Fe at 1.84–1.97 Å, 1 Cu at 1.93 Å
O ×1 at 0.8542 0.1555 0.6689; neighbours 1 Cu at 1.85 Å, 2 Fe at 1.85–2.08 Å
O ×1 at 0.4972 0.8209 0.6765; neighbours 1 Cu at 1.85 Å, 2 Fe at 1.92–1.95 Å
O ×1 at 0.6977 0.5086 0.8286; neighbours 2 Fe at 1.84–1.93 Å, 1 Cu at 1.90 Å
O ×1 at 0.1315 0.8430 0.3087; neighbours 1 Cu at 1.84 Å, 2 Fe at 1.92–2.07 Å, 1 Mg at 2.28 Å
O ×1 at 0.8280 0.6904 0.4982; neighbours 2 Fe at 1.83–1.93 Å, 1 Cu at 1.89 Å
O ×1 at 0.7104 0.8704 0.1750; neighbours 2 Fe at 1.89–1.97 Å, 1 Cu at 1.94 Å, 1 Mg at 2.39 Å
O ×1 at 0.4758 0.1744 0.3004; neighbours 1 Cu at 1.85 Å, 2 Fe at 1.98–2.03 Å, 1 Mg at 2.23 Å
O ×1 at 0.2913 0.4710 0.1658; neighbours 2 Fe at 1.87–2.03 Å, 1 Cu at 1.91 Å, 1 Mg at 2.24 Å
Volume 189.9 Å³ per formula unit, formation energy -1.311 eV/atom

### MgCu2Fe2O4
Space group P3m1 (No. 156), 9 atoms in the conventional cell
Cell: a = 3.001 Å, c = 13.278 Å
Mg ×1 at 0.3333 0.6667 0.6393; neighbours 3 O at 2.06 Å
Fe ×1 at 0.0000 0.0000 0.4484; neighbours 6 O at 1.96–2.24 Å
Fe ×1 at 0.0000 0.0000 0.0238; neighbours 6 O at 2.01–2.03 Å
Cu ×1 at 0.6667 0.3333 0.8021; neighbours 1 O at 1.93 Å
Cu ×1 at 0.3333 0.6667 0.2401; neighbours 2 O at 1.82–1.85 Å
O ×1 at 0.3333 0.6667 0.3792; neighbours 1 Cu at 1.85 Å, 3 Fe at 1.96 Å
O ×1 at 0.6667 0.3333 0.9477; neighbours 1 Cu at 1.93 Å, 3 Fe at 2.01 Å
O ×1 at 0.6667 0.3333 0.5555; neighbours 3 Mg at 2.06 Å, 3 Fe at 2.24 Å
O ×1 at 0.3333 0.6667 0.1027; neighbours 1 Cu at 1.82 Å, 3 Fe at 2.03 Å
Volume 103.6 Å³ per formula unit, formation energy -1.307 eV/atom
Same arrangement of atoms: Ag2MgFe2O4

### MgCuFe5O8
Space group P-1 (No. 2), 15 atoms in the conventional cell
Cell: a = 5.820 Å, b = 5.910 Å, c = 5.929 Å, α = 66.13 °, β = 65.17 °, γ = 60.57 °
Mg ×1 at 0.5000 0.5000 0.0000; neighbours 6 O at 2.05–2.19 Å
Fe ×2 at 0.6935 0.5648 0.5164; neighbours 5 O at 1.90–2.28 Å
Fe ×1 at 0.5000 0.0000 0.0000; neighbours 6 O at 1.96–2.09 Å
Fe ×1 at 0.0000 0.0000 0.5000; neighbours 6 O at 2.11–2.44 Å
Fe ×1 at 0.0000 0.5000 0.0000; neighbours 6 O at 2.00–2.08 Å
Cu ×1 at 0.0000 0.0000 0.0000; neighbours 4 O at 1.90–1.97 Å
O ×2 at 0.2626 0.2798 0.2217; neighbours 4 Fe at 2.03–2.44 Å, 1 Mg at 2.05 Å
O ×2 at 0.2186 0.2089 0.8147; neighbours 3 Fe at 1.90–2.00 Å, 1 Cu at 1.90 Å
O ×2 at 0.2596 0.7827 0.2122; neighbours 1 Cu at 1.97 Å, 3 Fe at 2.01–2.13 Å, 1 Mg at 2.06 Å
O ×2 at 0.7358 0.3168 0.2788; neighbours 4 Fe at 2.08–2.28 Å, 1 Mg at 2.19 Å
Volume 156.0 Å³ per formula unit, formation energy -1.538 eV/atom